# Polymorphs of In3GaN4 (calculated, ±1.2 kcal/mol)

1) P3m1, 114.5 Å³ per formula unit, relative energy 6.7 kcal/mol; a = 3.439 Å, c = 11.183 Å
   In (0.000, 0.000, 0.750): 4 N at 2.12–2.15 Å
   In (0.333, 0.667, 0.009): 4 N at 2.12–2.15 Å
   In (0.333, 0.667, 0.491): 4 N at 2.12–2.17 Å
   Ga (0.000, 0.000, 0.247): 4 N at 1.93–2.06 Å
   N (0.000, 0.000, 0.074): 1 Ga at 1.93 Å, 3 In at 2.12 Å
   N (0.000, 0.000, 0.558): 4 In at 2.12–2.15 Å
   N (0.333, 0.667, 0.297): 3 Ga at 2.06 Å, 1 In at 2.17 Å
   N (0.333, 0.667, 0.817): 4 In at 2.12–2.15 Å
2) P6_3mc, 113.8 Å³ per formula unit, relative energy 0.0 kcal/mol; a = 6.873 Å, c = 5.562 Å
   In (0.169, 0.831, 0.498): 4 N at 2.12–2.16 Å
   Ga (0.667, 0.333, 0.500): 4 N at 1.94–1.97 Å
   N (0.176, 0.824, 0.886): 1 Ga at 1.97 Å, 3 In at 2.15 Å
   N (0.667, 0.333, 0.849): 1 Ga at 1.94 Å, 3 In at 2.12 Å

---

# Polymorphs of InGaSb2 (±7 meV/atom)

1) R3m, 124.2 Å³ per formula unit, relative energy 6 meV/atom; a = 4.442 Å, c = 21.798 Å
   In (0.333, 0.667, 0.166): 4 Sb at 2.76–2.79 Å
   Ga (0.000, 0.000, 0.000): 4 Sb at 2.64–2.69 Å
   Sb (0.667, 0.333, 0.212): 1 Ga at 2.64 Å, 3 In at 2.76 Å
   Sb (0.333, 0.667, 0.038): 3 Ga at 2.69 Å, 1 In at 2.79 Å

2) P-4m2, 124.1 Å³ per formula unit, relative energy 0 meV/atom; a = 4.436 Å, c = 6.304 Å
   In (0.000, 0.000, 0.000): 4 Sb at 2.78 Å
   Ga (0.500, 0.500, 0.500): 4 Sb at 2.67 Å
   Sb (0.500, 0.000, 0.735): 2 Ga at 2.67 Å, 2 In at 2.78 Å

---

# Crystal structures (±0.03 eV per atom)

Na5In2Ga2P5SO24
Space group P1 (No. 1), 117 atoms in the conventional cell
Cell: a = 8.695 Å, b = 8.728 Å, c = 21.670 Å, α = 89.89 °, β = 89.89 °, γ = 60.17 °
Na: neighbours 6 to 9 O at 2.26–3.01 Å
In: neighbours 6 O at 2.03–2.29 Å
Ga: neighbours 6 O at 1.87–2.33 Å
P: neighbours 4 O at 1.51–1.55 Å
S: neighbours 4 O at 1.45–1.49 Å
O: neighbours 0 to 1 S at 1.45–1.49 Å, 0 to 1 Ga at 1.87–2.33 Å, 0 to 1 P at 1.51–1.55 Å, 0 to 3 Na at 2.26–3.01 Å, 0 to 1 In at 2.03–2.29 Å
Volume 475.5 Å³ per formula unit, formation energy -92.09 eV per formula unit

Na3In2Ga2P3S3O24
Space group P1 (No. 1), 111 atoms in the conventional cell
Cell: a = 8.516 Å, b = 8.527 Å, c = 22.018 Å, α = 89.19 °, β = 89.71 °, γ = 60.24 °
Na: neighbours 6 to 8 O at 2.21–2.94 Å
In: neighbours 6 O at 2.02–2.28 Å
Ga: neighbours 6 O at 1.82–2.32 Å
P: neighbours 4 O at 1.50–1.55 Å
S: neighbours 4 O at 1.45–1.49 Å
O: neighbours 0 to 1 P at 1.50–1.55 Å, 0 to 1 Ga at 1.82–2.32 Å, 0 to 2 Na at 2.21–2.94 Å, 0 to 1 S at 1.45–1.49 Å, 0 to 1 In at 2.02–2.28 Å
Volume 462.6 Å³ per formula unit, formation energy -79.20 eV per formula unit

---

# Crystal structures (±0.7 kcal/mol per atom)

InGaS3O12
Space group P1 (No. 1), 102 atoms in the conventional cell
Cell: a = 8.155 Å, b = 8.156 Å, c = 22.722 Å, α = 89.98 °, β = 89.99 °, γ = 60.01 °
In: neighbours 6 O at 2.10–2.12 Å
Ga: neighbours 6 O at 1.93–1.97 Å
S: neighbours 4 O at 1.46–1.48 Å
O: neighbours 1 S at 1.46–1.48 Å, 0 to 1 Ga at 1.93–1.97 Å, 0 to 1 In at 2.10–2.12 Å
Volume 218.2 Å³ per formula unit, formation energy -674 kcal/mol

Y3In2Ga3O12
Space group Ia-3d (No. 230), 160 atoms in the conventional cell
Cell: a = 12.525 Å
Y ×24; neighbours 8 O at 2.37–2.43 Å
In ×16; neighbours 6 O at 2.14 Å
Ga ×24; neighbours 4 O at 1.85 Å
O ×96; neighbours 1 Ga at 1.85 Å, 1 In at 2.14 Å, 2 Y at 2.37–2.43 Å
Volume 245.6 Å³ per formula unit, formation energy -1333 kcal/mol

Zn3InGaO6
Space group R3m (No. 160), 33 atoms in the conventional cell
Cell: a = 3.277 Å, c = 41.289 Å
Zn ×3; neighbours 4 O at 1.96–1.99 Å
Zn ×3; neighbours 4 O at 1.96–1.99 Å
Zn ×3; neighbours 4 O at 1.97–1.98 Å
In ×3; neighbours 6 O at 2.17 Å
Ga ×3; neighbours 5 O at 1.89–1.96 Å
O ×3; neighbours 4 Zn at 1.97–1.99 Å
O ×3; neighbours 1 Ga at 1.96 Å, 3 Zn at 1.99 Å
O ×3; neighbours 1 Ga at 1.96 Å, 3 Zn at 1.98 Å
O ×3; neighbours 3 Ga at 1.89 Å
O ×3; neighbours 1 Zn at 1.96 Å, 3 In at 2.18 Å
O ×3; neighbours 1 Zn at 1.96 Å, 3 In at 2.17 Å
Volume 128.0 Å³ per formula unit, formation energy -496 kcal/mol

---

# Polymorphs of In3Ga (±7 meV/atom)

1) I4/mmm, 94.8 Å³ per formula unit, energy above the lowest 0 meV/atom
   In: 4 Ga at 3.21 Å, 8 In at 3.21–3.26 Å
   In: 8 In at 3.21 Å, 4 Ga at 3.26 Å
   Ga: 12 In at 3.21–3.26 Å

2) Fm-3m, 96.0 Å³ per formula unit, energy above the lowest 19 meV/atom
   In: 4 Ga at 3.15 Å, 4 In at 3.15 Å
   In: 8 In at 3.15 Å
   Ga: 8 In at 3.15 Å

---

# Polymorphs of InGaSe2 (±0.6 kcal/mol)

A) I4/mcm, 99.4 Å³ per formula unit, energy above the lowest 2.3 kcal/mol
   In: 8 Se at 3.36 Å
   Ga: 4 Se at 2.43 Å
   Se: 2 Ga at 2.43 Å, 4 In at 3.36 Å
B) P4/ncc, 98.8 Å³ per formula unit, energy above the lowest 0.0 kcal/mol
   In: 4 Se at 3.03 Å
   Ga: 4 Se at 2.41 Å
   Se: 2 Ga at 2.41 Å, 2 In at 3.03 Å
C) I4/mcm, 98.8 Å³ per formula unit, energy above the lowest 0.0 kcal/mol
   In: 4 Se at 3.03 Å
   Ga: 4 Se at 2.41 Å
   Se: 2 Ga at 2.41 Å, 2 In at 3.03 Å

---

# Polymorphs of InGaS3 (±7 meV/atom)

a) Cmc2_1, 109.7 Å³ per formula unit, energy above the lowest 4 meV/atom; a = 3.754 Å, b = 19.073 Å, c = 6.127 Å
   In: 6 S at 2.53–2.66 Å
   Ga: 4 S at 2.23–2.33 Å
   S: 1 to 2 Ga at 2.23–2.33 Å, 1 to 3 In at 2.53–2.66 Å
b) P1, 112.1 Å³ per formula unit, energy above the lowest 49 meV/atom; a = 6.585 Å, b = 6.588 Å, c = 15.053 Å, α = 86.3 °, β = 82.2 °, γ = 60.0 °
   In: 4 to 6 S at 2.43–2.76 Å
   Ga: 4 S at 2.21–2.44 Å
   S: 0 to 3 Ga at 2.21–2.44 Å, 0 to 4 In at 2.43–2.76 Å
c) P1, 109.9 Å³ per formula unit, energy above the lowest 39 meV/atom; a = 3.739 Å, b = 3.740 Å, c = 18.146 Å, α = 89.9 °, β = 89.9 °, γ = 60.0 °
   In: 6 S at 2.49–2.72 Å
   Ga: 4 S at 2.19–2.37 Å
   S: 0 to 3 Ga at 2.19–2.37 Å, 0 to 3 In at 2.49–2.72 Å
d) P6_1, 114.5 Å³ per formula unit, energy above the lowest 0 meV/atom; a = 6.660 Å, c = 17.887 Å
   In: 5 S at 2.47–2.69 Å
   Ga: 4 S at 2.25–2.31 Å
   S: 1 to 2 Ga at 2.25–2.31 Å, 1 to 2 In at 2.47–2.69 Å

---

# Crystal structures (±1.2 kcal/mol per atom)

### Na3InSiGeP2O12
Space group Cc (No. 9), 80 atoms in the conventional cell
Cell: a = 14.721 Å, b = 8.795 Å, c = 8.970 Å, β = 123.08 °
Na ×4 at 0.3022 0.6844 0.9588
Na ×4 at 0.0294 0.6209 0.8067
Na ×4 at 0.6565 0.4305 0.1854
In ×4 at 0.0965 0.7394 0.5562
Si ×4 at 0.1448 0.3843 0.7519
Ge ×4 at 0.8979 0.7517 0.9561
P ×4 at 0.9864 0.9631 0.7537
P ×4 at 0.8592 0.4044 0.7621
O ×4 at 0.1629 0.5603 0.7304
O ×4 at 0.8714 0.5784 0.7934
O ×4 at 0.4179 0.5607 0.5830
O ×4 at 0.0549 0.0561 0.9184
O ×4 at 0.7457 0.3579 0.7067
O ×4 at 0.2523 0.2801 0.8158
O ×4 at 0.8830 0.3730 0.6173
O ×4 at 0.1103 0.3911 0.8900
O ×4 at 0.9330 0.3207 0.9374
O ×4 at 0.0458 0.2906 0.5706
O ×4 at 0.0639 0.8601 0.7360
O ×4 at 0.9060 0.8621 0.7702
Volume 243.3 Å³ per formula unit, formation energy -1112 kcal/mol

### AgMoPO6
Space group P2_1/c (No. 14), 72 atoms in the conventional cell
Cell: a = 6.327 Å, b = 11.873 Å, c = 13.343 Å, β = 115.31 °
Ag ×4 at 0.6257 0.8144 0.6456
Ag ×4 at 0.0904 0.7135 0.6233
Mo ×4 at 0.1486 0.8981 0.8862
Mo ×4 at 0.6271 0.6009 0.8688
P ×4 at 0.6360 0.9576 0.8775
P ×4 at 0.1886 0.6114 0.9335
O ×4 at 0.0489 0.8365 0.7567
O ×4 at 0.8880 0.5382 0.6417
O ×4 at 0.5668 0.7024 0.7693
O ×4 at 0.7269 0.6755 0.9903
O ×4 at 0.2904 0.5704 0.5628
O ×4 at 0.1913 0.7357 0.9634
O ×4 at 0.5039 0.9733 0.7530
O ×4 at 0.9397 0.5634 0.8783
O ×4 at 0.2956 0.5947 0.8504
O ×4 at 0.4830 0.6095 0.4208
O ×4 at 0.8527 0.6169 0.4038
O ×4 at 0.3345 0.5501 0.0413
Volume 113.3 Å³ per formula unit, formation energy -400 kcal/mol

### BaMgBi2O5
Space group Cm (No. 8), 18 atoms in the conventional cell
Cell: a = 12.093 Å, b = 5.768 Å, c = 3.974 Å, β = 98.57 °
Ba ×2 at 0.4606 0.0000 0.9146
Mg ×2 at 0.4470 0.5000 0.4347
Bi ×2 at 0.6661 0.5000 0.2059
Bi ×2 at 0.2456 0.5000 0.7456
O ×4 at 0.5729 0.7428 0.4521
O ×4 at 0.3057 0.2450 0.4339
O ×2 at 0.4230 0.5000 0.9275
Volume 137.1 Å³ per formula unit, formation energy -414 kcal/mol

### LiYS2
Space group I4_1/amd (No. 141), 16 atoms in the conventional cell, origin choice 2
Cell: a = 5.399 Å, c = 11.037 Å
Li ×4 at 0.5000 0.7500 0.8750
Y ×4 at 0.5000 0.7500 0.3750
S ×8 at 0.5000 0.7500 0.1296
Volume 80.4 Å³ per formula unit, formation energy -198 kcal/mol
Same arrangement of atoms: TiNbN2, LiGdSe2, NaCeS2, ScUS2

### Ho6CoBi2
Space group P-62m (No. 189), 9 atoms in the conventional cell
Cell: a = 8.214 Å, c = 4.058 Å
Ho ×3 at 0.2334 0.0000 0.5000
Ho ×3 at 0.0000 0.6037 0.0000
Co ×1 at 0.0000 0.0000 0.0000
Bi ×2 at 0.3333 0.6667 0.5000
Volume 237.1 Å³ per formula unit, formation energy -121 kcal/mol
Same arrangement of atoms: Zr6PtSb2, Sc6RuTe2, Dy6FeBi2, Ho6CoTe2

### PtBi
Space group P6_3/mmc (No. 194), 4 atoms in the conventional cell
Cell: a = 4.308 Å, c = 5.516 Å
Bi ×2 at 0.3333 0.6667 0.2500
Pt ×2 at 0.0000 0.0000 0.5000
Volume 44.3 Å³ per formula unit, formation energy -8 kcal/mol
Same arrangement of atoms: PdTe, PtPb, AuSn, IrPb

---

# Crystal structures (±0.03 eV per atom)

Na4In2Si3Ge2S3O24
Space group P1 (No. 1), 114 atoms in the conventional cell
Cell: a = 8.477 Å, b = 8.692 Å, c = 22.820 Å, α = 83.42 °, β = 88.36 °, γ = 62.52 °
Na: neighbours 5 to 7 O at 2.22–3.03 Å
In: neighbours 5 to 6 O at 2.00–2.43 Å
Si: neighbours 4 O at 1.58–1.72 Å
Ge: neighbours 4 to 5 O at 1.70–1.93 Å
S: neighbours 4 O at 1.43–1.55 Å
O: neighbours 0 to 1 Si at 1.58–1.72 Å, 0 to 1 In at 2.00–2.43 Å, 0 to 3 Na at 2.22–3.03 Å, 0 to 1 S at 1.43–1.55 Å, 0 to 1 Ge at 1.70–1.93 Å
Volume 493.7 Å³ per formula unit, formation energy -80.81 eV per formula unit

Na5In3Si3GeS3O24
Space group P1 (No. 1), 117 atoms in the conventional cell
Cell: a = 8.741 Å, b = 8.815 Å, c = 22.121 Å, α = 86.47 °, β = 87.01 °, γ = 60.94 °
Na: neighbours 5 to 9 O at 2.21–3.02 Å
In: neighbours 6 to 7 O at 2.00–2.90 Å
Si: neighbours 4 O at 1.58–1.72 Å
Ge: neighbours 4 to 5 O at 1.69–2.01 Å
S: neighbours 4 O at 1.43–1.53 Å
O: neighbours 0 to 1 S at 1.43–1.53 Å, 0 to 2 In at 2.00–2.90 Å, 0 to 4 Na at 2.21–3.02 Å, 0 to 1 Si at 1.58–1.72 Å, 0 to 1 Ge at 1.69–2.01 Å
Volume 495.5 Å³ per formula unit, formation energy -84.14 eV per formula unit

Na14In4Si9Ge4S3O48
Space group P1 (No. 1), 246 atoms in the conventional cell
Cell: a = 8.811 Å, b = 15.360 Å, c = 21.505 Å, α = 88.94 °, β = 89.91 °, γ = 89.93 °
Na: neighbours 6 to 8 O at 2.24–3.05 Å
In: neighbours 6 O at 1.99–2.59 Å
Si: neighbours 4 O at 1.58–1.67 Å
Ge: neighbours 5 to 6 O at 1.74–2.22 Å
S: neighbours 4 O at 1.44–1.51 Å
O: neighbours 0 to 1 Si at 1.58–1.67 Å, 0 to 1 In at 1.99–2.59 Å, 0 to 4 Na at 2.24–3.05 Å, 0 to 1 S at 1.44–1.51 Å, 0 to 1 Ge at 1.74–2.22 Å
Volume 969.9 Å³ per formula unit, formation energy -192.51 eV per formula unit

Na3InSi2GeSO12
Space group Cc (No. 9), 80 atoms in the conventional cell
Cell: a = 14.688 Å, b = 8.999 Å, c = 9.204 Å, β = 126.23 °
Na ×4 at 0.6724 0.4139 0.6101
Na ×4 at 0.3223 0.4377 0.8917
Na ×4 at 0.7805 0.7143 0.5528
In ×4 at 0.8923 0.7440 0.3494
Si ×4 at 0.3476 0.1085 0.9631
Si ×4 at 0.5019 0.5457 0.2497
Ge ×4 at 0.0989 0.2187 0.6183
S ×4 at 0.1469 0.5701 0.5317
O ×4 at 0.8235 0.6385 0.1072
O ×4 at 0.9324 0.9457 0.2958
O ×4 at 0.0303 0.6023 0.4565
O ×4 at 0.1737 0.3942 0.9079
O ×4 at 0.0781 0.0575 0.7118
O ×4 at 0.9676 0.3087 0.5219
O ×4 at 0.7172 0.8440 0.2031
O ×4 at 0.4204 0.3496 0.5796
O ×4 at 0.8304 0.5643 0.4120
O ×4 at 0.2516 0.2009 0.7743
O ×4 at 0.5947 0.6386 0.4361
O ×4 at 0.1672 0.4098 0.5768
Volume 245.3 Å³ per formula unit, formation energy -45.28 eV per formula unit

---

# Polymorphs of CaIn4Ge4O14 (±7 meV/atom)

a) P1, 361.6 Å³ per formula unit, energy above the lowest 0 meV/atom
   Ca: 6 O at 2.16–2.75 Å
   In: 2 to 6 O at 2.00–2.86 Å, 0 to 1 In at 2.87 Å
   Ge: 4 to 5 O at 1.71–1.95 Å, 0 to 1 Ge at 2.88 Å
   O: 0 to 3 In at 2.00–2.86 Å, 0 to 1 Ca at 2.16–2.75 Å, 0 to 2 Ge at 1.71–1.95 Å
b) R3m, 256.4 Å³ per formula unit, energy above the lowest 97 meV/atom
   Ca: 7 O at 2.24–2.38 Å, 3 Ge at 2.75 Å
   In: 7 to 8 O at 2.14–2.82 Å
   Ge: 6 O at 1.85–2.03 Å, 0 to 1 Ca at 2.75 Å
   O: 1 to 4 In at 2.14–2.82 Å, 0 to 1 Ca at 2.24–2.38 Å, 0 to 2 Ge at 1.85–2.03 Å